## Relaxed crystal structures (computed, ±1.2 kcal/mol per atom)

### ScCo2Sn
Space group Fm-3m (No. 225), 16 atoms in the conventional cell
Cell: a = 6.181 Å
Sc ×4 at 0.0000 0.5000 0.0000; neighbours 8 Co at 2.68 Å, 6 Sn at 3.09 Å
Co ×8 at 0.2500 0.7500 0.2500; neighbours 4 Sc at 2.68 Å, 4 Sn at 2.68 Å, 6 Co at 3.09 Å
Sn ×4 at 0.5000 0.5000 0.0000; neighbours 8 Co at 2.68 Å, 6 Sc at 3.09 Å
Volume 59.0 Å³ per formula unit, formation energy -44 kcal/mol

### Li4Co3Fe4Ti2O18
Space group Pbam (No. 55), 62 atoms in the conventional cell
Cell: a = 8.697 Å, b = 24.206 Å, c = 2.848 Å
Li ×4 at 0.6866 0.9910 0.0000; neighbours 5 O at 2.07–2.16 Å
Li ×4 at 0.6582 0.2107 0.0000; neighbours 5 O at 2.12–2.23 Å
Ti ×4 at 0.4763 0.1072 0.0000; neighbours 6 O at 1.90–2.05 Å, 2 Ti at 2.85 Å
Fe ×4 at 0.4920 0.3066 0.0000; neighbours 5 O at 1.88–1.98 Å
Fe ×4 at 0.6570 0.5842 0.5000; neighbours 6 O at 1.79–1.90 Å
Co ×2 at 0.5000 0.5000 0.0000; neighbours 6 O at 1.87–1.91 Å
Co ×4 at 0.6738 0.8054 0.5000; neighbours 6 O at 1.86–1.95 Å
O ×4 at 0.4855 0.4228 0.0000; neighbours 1 Co at 1.87 Å, 2 Fe at 1.89 Å
O ×4 at 0.5722 0.9416 0.5000; neighbours 2 Ti at 1.90 Å, 2 Li at 2.11 Å
O ×4 at 0.5318 0.1620 0.5000; neighbours 1 Co at 1.95 Å, 2 Ti at 2.00 Å, 2 Li at 2.15 Å
O ×4 at 0.6314 0.6575 0.5000; neighbours 3 Fe at 1.79–1.98 Å
O ×4 at 0.6341 0.7565 0.0000; neighbours 1 Fe at 1.88 Å, 2 Co at 1.88 Å, 1 Li at 2.12 Å
O ×4 at 0.6457 0.5056 0.5000; neighbours 1 Fe at 1.90 Å, 2 Co at 1.91 Å, 2 Li at 2.07 Å
O ×4 at 0.6234 0.2805 0.5000; neighbours 1 Co at 1.86 Å, 2 Fe at 1.93 Å, 2 Li at 2.23 Å
O ×4 at 0.7164 0.8550 0.0000; neighbours 2 Co at 1.90 Å, 1 Ti at 1.91 Å
O ×4 at 0.6993 0.0803 0.0000; neighbours 2 Fe at 1.90 Å, 1 Ti at 2.05 Å, 1 Li at 2.16 Å
Volume 299.8 Å³ per formula unit, formation energy -1348 kcal/mol

### LiTi2O4
Space group Pnnm (No. 58), 28 atoms in the conventional cell
Cell: a = 8.120 Å, b = 8.993 Å, c = 3.791 Å
Li ×4 at 0.8756 0.8405 0.0000; neighbours 5 O at 1.94–2.02 Å
Ti ×4 at 0.8853 0.3924 0.0000; neighbours 6 O at 1.94–2.16 Å, 2 Ti at 2.69–2.84 Å
Ti ×4 at 0.3614 0.3838 0.0000; neighbours 6 O at 1.88–2.14 Å, 1 Ti at 2.84 Å
O ×4 at 0.8708 0.6161 0.0000; neighbours 3 Ti at 1.88–2.02 Å, 1 Li at 2.02 Å
O ×4 at 0.3763 0.5945 0.0000; neighbours 3 Ti at 1.90–2.14 Å, 2 Li at 1.98 Å
O ×4 at 0.8666 0.3490 0.5000; neighbours 3 Ti at 1.94–2.09 Å, 1 Li at 1.97 Å
O ×4 at 0.3861 0.3476 0.5000; neighbours 3 Ti at 1.93–2.16 Å, 1 Li at 1.94 Å
Volume 69.2 Å³ per formula unit, formation energy -496 kcal/mol

### Y2Nb3Ge4
Space group Pnma (No. 62), 36 atoms in the conventional cell
Cell: a = 6.960 Å, b = 13.479 Å, c = 7.133 Å
Y ×8 at 0.4975 0.4053 0.3267; neighbours 7 Ge at 2.85–3.07 Å, 7 Nb at 3.37–3.82 Å, 4 Y at 3.55–4.19 Å
Nb ×4 at 0.6643 0.7500 0.0125; neighbours 6 Ge at 2.72–2.85 Å, 4 Nb at 3.03–3.06 Å, 4 Y at 3.39–3.42 Å
Nb ×8 at 0.8394 0.8734 0.3292; neighbours 6 Ge at 2.62–2.77 Å, 5 Nb at 3.03–3.66 Å, 5 Y at 3.37–3.82 Å
Ge ×4 at 0.8037 0.7500 0.6374; neighbours 1 Ge at 2.61 Å, 4 Nb at 2.73–2.85 Å, 4 Y at 2.85–2.97 Å
Ge ×4 at 0.5384 0.7500 0.3782; neighbours 1 Ge at 2.61 Å, 6 Nb at 2.62–2.75 Å, 2 Y at 2.98 Å
Ge ×8 at 0.6724 0.9584 0.0401; neighbours 4 Nb at 2.63–2.82 Å, 1 Ge at 2.71 Å, 4 Y at 2.85–3.07 Å
Volume 167.3 Å³ per formula unit, formation energy -176 kcal/mol

### AgI3O8
Space group Pnc2 (No. 30), 48 atoms in the conventional cell
Cell: a = 8.122 Å, b = 8.092 Å, c = 11.624 Å
Ag ×2 at 0.5000 0.0000 0.9659; neighbours 4 O at 2.47 Å
Ag ×2 at 0.0000 0.0000 0.9989; neighbours 4 O at 2.41–2.43 Å
I ×4 at 0.2540 0.7767 0.1752; neighbours 4 O at 1.79–2.46 Å
I ×2 at 0.5000 0.5000 0.0436; neighbours 4 O at 1.81–2.04 Å
I ×4 at 0.7314 0.7543 0.7903; neighbours 4 O at 1.79–2.43 Å
I ×2 at 0.0000 0.5000 0.9253; neighbours 4 O at 1.81–2.04 Å
O ×4 at 0.0754 0.7385 0.0879; neighbours 1 I at 1.80 Å, 1 Ag at 2.43 Å
O ×4 at 0.2726 0.9945 0.1522; neighbours 1 I at 1.79 Å
O ×4 at 0.4158 0.7373 0.0573; neighbours 2 I at 1.93–2.04 Å, 1 Ag at 2.47 Å
O ×4 at 0.3324 0.4540 0.1411; neighbours 2 I at 1.81–2.43 Å
O ×4 at 0.7685 0.9338 0.8772; neighbours 1 I at 1.79 Å, 2 Ag at 2.41–2.47 Å
O ×4 at 0.5141 0.7370 0.8119; neighbours 1 I at 1.79 Å
O ×4 at 0.7667 0.5915 0.9093; neighbours 2 I at 1.93–2.04 Å
O ×4 at 0.0535 0.6668 0.8287; neighbours 2 I at 1.81–2.46 Å
Volume 191.0 Å³ per formula unit, formation energy -84 kcal/mol

### BaAgSb
Space group P6_3/mmc (No. 194), 6 atoms in the conventional cell
Cell: a = 5.649 Å, c = 6.815 Å
Ba ×2 at 0.6667 0.3333 0.7500; neighbours 5 Sb at 3.26–3.41 Å, 6 Ag at 3.68 Å, 6 Ba at 4.72 Å
Ag ×2 at 0.0000 0.0000 0.5000; neighbours 2 Ag at 3.41 Å, 6 Ba at 3.68 Å
Sb ×2 at 0.6667 0.3333 0.2500; neighbours 5 Ba at 3.26–3.41 Å
Volume 94.1 Å³ per formula unit, formation energy -29 kcal/mol

---

## Relaxed crystal structure (±0.03 eV per atom)

### Pr2Mo3O12
Space group P-42_1m (No. 113), 34 atoms in the conventional cell
Cell: a = 7.530 Å, c = 10.815 Å
Pr ×4 at 0.1878 0.6878 0.7384; neighbours 7 O at 2.34–2.48 Å
Mo ×4 at 0.2085 0.7085 0.3555; neighbours 4 O at 1.75–1.80 Å
Mo ×2 at 0.0000 0.0000 0.0000; neighbours 4 O at 1.76 Å
O ×8 at 0.9979 0.2255 0.2967; neighbours 1 Mo at 1.75 Å, 1 Pr at 2.41 Å
O ×8 at 0.1872 0.0373 0.0941; neighbours 1 Mo at 1.76 Å, 1 Pr at 2.34 Å
O ×4 at 0.6282 0.1282 0.3116; neighbours 1 Mo at 1.80 Å, 2 Pr at 2.48 Å
O ×4 at 0.1961 0.6961 0.5169; neighbours 1 Mo at 1.75 Å, 1 Pr at 2.40 Å
Volume 306.6 Å³ per formula unit, formation energy -44.13 eV per formula unit